## Relaxed crystal structures (computed, from a machine-learned potential, ±0.03 eV/atom)

### Li2Ti2V3O10
Space group P-1 (No. 2), 34 atoms in the conventional cell
Cell: a = 5.114 Å, b = 8.135 Å, c = 9.726 Å, α = 110.98 °, β = 102.46 °, γ = 95.82 °
Li ×2 at 0.5050 0.6785 0.2733; neighbours 5 O at 1.93–2.46 Å
Li ×2 at 0.9993 0.1848 0.7831; neighbours 5 O at 1.98–2.40 Å
Ti ×2 at 0.5348 0.0835 0.3996; neighbours 6 O at 1.81–2.22 Å, 1 Ti at 2.81 Å, 1 V at 2.89 Å
Ti ×2 at 0.0284 0.5920 0.9037; neighbours 6 O at 1.83–2.11 Å, 1 Ti at 2.83 Å
V ×1 at 0.0000 0.0000 0.0000; neighbours 6 O at 1.96–2.06 Å
V ×2 at 0.0139 0.2139 0.3272; neighbours 6 O at 1.76–2.12 Å, 1 Ti at 2.89 Å
V ×1 at 0.5000 0.5000 0.5000; neighbours 6 O at 1.98–2.03 Å
V ×2 at 0.5082 0.7119 0.8180; neighbours 6 O at 1.90–2.15 Å
O ×2 at 0.2610 0.0759 0.2147; neighbours 1 Ti at 2.00 Å, 3 V at 2.01–2.15 Å, 1 Li at 2.40 Å
O ×2 at 0.7642 0.5734 0.7030; neighbours 3 V at 1.98–2.12 Å, 1 Ti at 2.07 Å, 1 Li at 2.46 Å
O ×2 at 0.1788 0.6178 0.1074; neighbours 2 Ti at 1.87–1.89 Å, 2 Li at 1.93–2.01 Å
O ×2 at 0.6687 0.1253 0.6082; neighbours 2 Ti at 1.87–1.89 Å, 2 Li at 2.00–2.02 Å
O ×2 at 0.1998 0.8270 0.8832; neighbours 3 V at 1.99–2.02 Å, 1 Ti at 2.11 Å
O ×2 at 0.7115 0.3211 0.3949; neighbours 3 V at 1.97–2.04 Å, 1 Ti at 2.07 Å
O ×2 at 0.7209 0.7244 0.5041; neighbours 2 V at 1.76–2.03 Å, 1 Li at 2.15 Å, 1 Ti at 2.22 Å
O ×2 at 0.1958 0.2208 0.0023; neighbours 2 V at 1.91–1.96 Å, 1 Li at 2.05 Å, 1 Ti at 2.07 Å
O ×2 at 0.8074 0.0008 0.3198; neighbours 1 Ti at 1.81 Å, 1 V at 1.91 Å, 1 Li at 1.98 Å
O ×2 at 0.2977 0.5055 0.8177; neighbours 1 Ti at 1.83 Å, 1 V at 1.90 Å, 1 Li at 1.95 Å
Volume 180.9 Å³ per formula unit, formation energy −2.738 eV/atom

### Li6TmB3O9
Space group P2_1/c (No. 14), 76 atoms in the conventional cell
Cell: a = 7.114 Å, b = 16.238 Å, c = 6.579 Å, β = 105.26 °
Li ×4 at 0.3059 0.0347 0.9436; neighbours 5 O at 1.91–2.37 Å
Li ×4 at 0.8642 0.4473 0.9169; neighbours 4 O at 1.88–2.21 Å
Li ×4 at 0.4540 0.5299 0.8294; neighbours 4 O at 1.88–2.08 Å
Li ×4 at 0.7157 0.2939 0.8656; neighbours 5 O at 1.92–2.27 Å
Li ×4 at 0.4385 0.2053 0.9541; neighbours 5 O at 1.96–2.12 Å
Li ×4 at 0.9292 0.0039 0.8238; neighbours 4 O at 1.83–1.92 Å
Tm ×4 at 0.0803 0.3103 0.6525; neighbours 8 O at 2.26–2.50 Å
B ×4 at 0.7143 0.1214 0.9998; neighbours 3 O at 1.36–1.39 Å
B ×4 at 0.4398 0.3846 0.8104; neighbours 3 O at 1.37 Å
B ×4 at 0.0852 0.1356 0.6616; neighbours 3 O at 1.35–1.38 Å
O ×4 at 0.0895 0.0526 0.6765; neighbours 1 B at 1.35 Å, 4 Li at 1.86–2.03 Å
O ×4 at 0.4207 0.3012 0.7698; neighbours 1 B at 1.38 Å, 3 Li at 1.96–2.12 Å, 1 Tm at 2.34 Å
O ×4 at 0.1465 0.1861 0.8350; neighbours 1 B at 1.38 Å, 1 Li at 2.04 Å, 2 Tm at 2.26–2.33 Å
O ×4 at 0.2753 0.4315 0.7281; neighbours 1 B at 1.38 Å, 3 Li at 1.83–2.04 Å, 1 Tm at 2.38 Å
O ×4 at 0.4646 0.5887 0.5863; neighbours 1 B at 1.36 Å, 4 Li at 1.88–2.37 Å
O ×4 at 0.6077 0.4213 0.9239; neighbours 1 B at 1.37 Å, 4 Li at 1.89–2.27 Å
O ×4 at 0.1180 0.5746 0.4601; neighbours 1 B at 1.38 Å, 3 Li at 1.90–2.24 Å, 1 Tm at 2.34 Å
O ×4 at 0.0087 0.3258 0.9701; neighbours 1 B at 1.38 Å, 2 Li at 2.08–2.21 Å, 2 Tm at 2.29–2.50 Å
O ×4 at 0.2584 0.7967 0.9413; neighbours 1 B at 1.39 Å, 3 Li at 1.92–2.08 Å, 1 Tm at 2.33 Å
Volume 183.3 Å³ per formula unit, formation energy −2.775 eV/atom